# Relaxed crystal structures (calculated, machine-learned potential, ±0.03 eV/atom)

### Li5CrSi4O12
Space group R32 (No. 155), 396 atoms in the conventional cell
Cell: a = 20.832 Å, c = 11.510 Å
Li ×18 at 0.4640 0.7269 0.5572; neighbours 4 O at 2.01–2.28 Å
Li ×18 at 0.1586 0.7881 0.0388; neighbours 5 O at 1.98–2.43 Å
Li ×18 at 0.6853 0.7658 0.4938; neighbours 3 O at 1.84–2.06 Å
Li ×18 at 0.2281 0.6184 0.2466; neighbours 4 O at 1.85–2.41 Å
Li ×6 at 0.6667 0.3333 0.1094; neighbours 3 O at 1.98 Å
Li ×3 at 0.6667 0.3333 0.3333; neighbours 6 O at 2.14 Å
Li ×9 at 0.0000 0.7042 0.0000; neighbours 4 O at 2.11–2.13 Å
Cr ×9 at 0.5745 0.6667 0.6667; neighbours 6 O at 1.96–2.09 Å
Cr ×9 at 0.0869 0.6667 0.1667; neighbours 6 O at 1.96–2.00 Å
Si ×18 at 0.9083 0.5482 0.1156; neighbours 4 O at 1.58–1.64 Å
Si ×18 at 0.8122 0.9000 0.3820; neighbours 4 O at 1.59–1.66 Å
Si ×18 at 0.1561 0.5831 0.5430; neighbours 4 O at 1.60–1.66 Å
Si ×18 at 0.7566 0.7844 0.7194; neighbours 4 O at 1.58–1.67 Å
O ×18 at 0.8505 0.5470 0.2118; neighbours 2 Si at 1.63 Å
O ×18 at 0.5416 0.7396 0.6780; neighbours 1 Si at 1.60 Å, 1 Cr at 1.96 Å, 1 Li at 2.05 Å
O ×18 at 0.0673 0.7491 0.1504; neighbours 1 Si at 1.58 Å, 1 Cr at 1.96 Å, 2 Li at 2.09–2.13 Å
O ×18 at 0.0894 0.6836 0.9970; neighbours 1 Si at 1.60 Å, 2 Li at 1.98–2.11 Å, 1 Cr at 1.98 Å
O ×18 at 0.5781 0.6517 0.8348; neighbours 1 Si at 1.58 Å, 1 Li at 1.84 Å, 1 Cr at 1.97 Å
O ×18 at 0.5855 0.5726 0.6757; neighbours 1 Si at 1.59 Å, 2 Li at 1.89–2.27 Å, 1 Cr at 2.09 Å
O ×18 at 0.1100 0.5843 0.1598; neighbours 1 Si at 1.61 Å, 1 Cr at 2.00 Å, 2 Li at 2.03–2.41 Å
O ×18 at 0.2050 0.7493 0.4125; neighbours 2 Si at 1.64 Å, 1 Li at 2.28 Å
O ×18 at 0.5898 0.4602 0.5839; neighbours 2 Si at 1.64–1.66 Å, 1 Li at 2.43 Å
O ×18 at 0.7741 0.8084 0.3812; neighbours 2 Si at 1.66 Å, 1 Li at 2.06 Å
O ×18 at 0.2447 0.6298 0.5439; neighbours 1 Si at 1.60 Å, 4 Li at 1.98–2.17 Å
O ×18 at 0.9001 0.9443 0.3930; neighbours 1 Si at 1.59 Å, 3 Li at 1.85–2.16 Å
Volume 240.3 Å³ per formula unit, formation energy -2.798 eV/atom

### Li2CrSiO4
Space group P2_1/c (No. 14), 32 atoms in the conventional cell
Cell: a = 5.160 Å, b = 11.084 Å, c = 7.664 Å, β = 129.01 °
Li ×4 at 0.8146 0.6516 0.9974; neighbours 4 O at 1.93–2.04 Å
Li ×4 at 0.0431 0.4305 0.2538; neighbours 4 O at 1.90–2.04 Å
Cr ×4 at 0.3147 0.8314 0.0018; neighbours 4 O at 1.99–2.07 Å
Si ×4 at 0.4454 0.0938 0.2491; neighbours 4 O at 1.62–1.65 Å
O ×4 at 0.3209 0.1774 0.0305; neighbours 1 Si at 1.65 Å, 2 Li at 1.98–2.04 Å, 1 Cr at 2.05 Å
O ×4 at 0.2296 0.6565 0.0201; neighbours 1 Si at 1.64 Å, 2 Li at 1.90–2.04 Å, 1 Cr at 2.01 Å
O ×4 at 0.4360 0.4616 0.2690; neighbours 1 Si at 1.63 Å, 2 Li at 1.99–2.02 Å, 1 Cr at 1.99 Å
O ×4 at 0.1316 0.0842 0.2489; neighbours 1 Si at 1.62 Å, 2 Li at 1.92 Å, 1 Cr at 2.07 Å
Volume 85.1 Å³ per formula unit, formation energy -2.524 eV/atom

### Li3CrSi2O7
Space group P6_3 (No. 173), 78 atoms in the conventional cell
Cell: a = 8.423 Å, c = 12.830 Å
Li ×6 at 0.6905 0.6659 0.3995; neighbours 4 O at 1.88–2.11 Å
Li ×6 at 0.6929 0.6695 0.0659; neighbours 4 O at 1.88–2.11 Å
Li ×2 at 0.6667 0.3333 0.7331; neighbours 3 O at 1.84 Å
Li ×2 at 0.6667 0.3333 0.2327; neighbours 6 O at 2.26 Å
Li ×2 at 0.0000 0.0000 0.9424; neighbours 3 O at 1.98 Å
Cr ×2 at 0.0000 0.0000 0.7262; neighbours 6 O at 1.98–2.10 Å
Cr ×2 at 0.6667 0.3333 0.0118; neighbours 6 O at 1.97–2.01 Å
Cr ×2 at 0.6667 0.3333 0.4545; neighbours 6 O at 1.97–2.01 Å
Si ×6 at 0.6744 0.6483 0.8462; neighbours 4 O at 1.61–1.66 Å
Si ×6 at 0.6739 0.6481 0.6202; neighbours 4 O at 1.61–1.66 Å
O ×6 at 0.9289 0.7975 0.3414; neighbours 1 Si at 1.61 Å, 2 Li at 1.89–1.98 Å, 1 Cr at 2.10 Å
O ×6 at 0.9268 0.7951 0.1268; neighbours 1 Si at 1.61 Å, 1 Li at 1.88 Å, 1 Cr at 1.98 Å
O ×6 at 0.6963 0.5656 0.7332; neighbours 2 Si at 1.66 Å, 1 Li at 1.84 Å
O ×6 at 0.7565 0.5678 0.5342; neighbours 1 Si at 1.62 Å, 2 Li at 1.99–2.11 Å, 1 Cr at 2.01 Å
O ×6 at 0.7575 0.5679 0.9320; neighbours 1 Si at 1.62 Å, 2 Li at 1.99–2.11 Å, 1 Cr at 2.01 Å
O ×6 at 0.5408 0.4209 0.1055; neighbours 1 Si at 1.61 Å, 2 Li at 1.90–2.26 Å, 1 Cr at 1.97 Å
O ×6 at 0.5402 0.4197 0.3604; neighbours 1 Si at 1.61 Å, 2 Li at 1.88–2.26 Å, 1 Cr at 1.97 Å
Volume 131.4 Å³ per formula unit, formation energy -2.753 eV/atom